# Relaxed crystal structures (calculated, ±0.05 eV/atom)

Be13Zr
Space group Fm-3c (No. 226), 112 atoms in the conventional cell
Cell: a = 9.966 Å
Zr ×8 at 0.2500 0.2500 0.7500
Be ×8 at 0.5000 0.0000 0.5000
Be ×96 at 0.1775 0.8841 0.0000
Volume 123.7 Å³ per formula unit, formation energy -0.202 eV/atom

Mo3WTe4Se4
Space group P3m1 (No. 156), 12 atoms in the conventional cell
Cell: a = 3.390 Å, c = 36.911 Å
Te ×1 at 0.0000 0.0000 0.3297
Te ×1 at 0.3333 0.6667 0.4216
Te ×1 at 0.3333 0.6667 0.5222
Te ×1 at 0.0000 0.0000 0.2294
Mo ×1 at 0.0000 0.0000 0.0974
Mo ×1 at 0.3333 0.6667 0.2795
Mo ×1 at 0.3333 0.6667 0.6541
W ×1 at 0.0000 0.0000 0.4719
Se ×1 at 0.0000 0.0000 0.6981
Se ×1 at 0.3333 0.6667 0.0533
Se ×1 at 0.3333 0.6667 0.1416
Se ×1 at 0.0000 0.0000 0.6099
Volume 367.4 Å³ per formula unit, formation energy -0.449 eV/atom